## Bond lengths by coordination number (calculated, machine-learned potential)

bond,neighbours,"average length, median (Å)","average length, middle 80% (Å)",crystals,example
Si(IV)–S,4,2.12,2.11–2.13,40,CsGdSiS4
Ge(IV)–S,4,2.21,2.19–2.22,64,Na2CdGe2S6
Sn(IV)–S,4,2.39,2.37–2.41,54,Ca7Sn3S13

## Lowest-energy products of mixtures of solids, 0 K

SiS2 + P2S5: no products of lower energy found
CeBr3 + AgBr: no products of lower energy found
ThO2 + Sb2O5: no products of lower energy found
ZrTe2 + Ho2Te3: no products of lower energy found
CeI3 + Y: no products of lower energy found
BaSe + Pm: no products of lower energy found
TcBr4 + 4 Li = Tc + 4 LiBr   -280 ± 4 kcal/mol
CaO + CoO: no products of lower energy found
FeS + Eu = Fe + EuS   -93 ± 2 kcal/mol
ThO2 + Rh: no products of lower energy found

SiS2 + 2 Ga → Si + 2 GaS   −20 ± 4 kcal/mol
KI + CdI2: no products of lower energy found
3 GeI2 + 2 Pm → 3 Ge + 2 PmI3   −223 ± 5 kcal/mol
Na2Se + HfSe2: no products of lower energy found
Ag2Te + 2 Cu → 2 Ag + Cu2Te   −2 ± 4 kcal/mol
9 MnO2 + 3 Pt → 4 Mn2O3 + MnPt3O6   −17 ± 14 kcal/mol
3 MgO + 2 Er → 3 Mg + Er2O3   −21 ± 4 kcal/mol
PrCl3 + AlCl3: no products of lower energy found

SiS2 + Co2S3: no products of lower energy found
Be3N2 + Li: no products of lower energy found
CuF2 + CdF2 -> CdCuF4   -1 ± 1 kcal/mol

## Polymorphs of Li10SiP2S12 (±7 meV/atom)

a) P1, 471.8 Å³ per formula unit, relative energy 0 meV/atom; a = 8.538 Å, b = 8.699 Å, c = 12.714 Å, α = 92.1 °, β = 90.5 °, γ = 90.0 °
   Li: 4 to 6 S at 2.32–2.97 Å
   Si: 4 S at 2.11–2.15 Å
   P: 4 S at 2.01–2.06 Å
   S: 0 to 1 P at 2.01–2.06 Å, 2 to 5 Li at 2.32–2.97 Å, 0 to 1 Si at 2.11–2.15 Å
b) P4_2mc, 465.9 Å³ per formula unit, relative energy 10 meV/atom; a = 8.671 Å, c = 12.394 Å
   Li: 4 to 6 S at 2.36–2.76 Å
   Si: 4 S at 2.13–2.14 Å
   P: 4 S at 2.03–2.06 Å
   S: 0 to 1 P at 2.03–2.06 Å, 3 to 5 Li at 2.36–2.76 Å, 0 to 1 Si at 2.13–2.14 Å

## Bond lengths by coordination number

bond,neighbours,"average length, median (Å)","average length, middle 80% (Å)",crystals,example
Si–S,6,2.34,2.34–2.34,4,Dy12Si5S28
Ge–S,6,2.44,2.42–2.62,8,Pr12Ge5S28
Sn–S,6,2.56,2.53–2.71,132,BaSnS3
Pb–S,6,2.95,2.89–3.31,39,Cu4PbBi5S11

## Coordination of Si by S alone, 252 crystal sites

- 4: share 98%
- other: share 2%

## Formation energy in eV/atom of A3Si2S8X, C2/c (±0.03 eV/atom)

| A \ X | Cl | Br | I |
| --- | --- | --- | --- |
| La | -1.860 | -1.831 | -1.791 |
| Ce | -1.825 | -1.795 | -1.755 |
| Pr | -1.792 | -1.762 | -1.720 |
| Nd |  | -1.755 | -1.712 |
| Sm |  | -1.724 | -1.680 |

## MSm3 (I4/mmm), M = Pm, Dy, Ho, Tm and Yb (±0.05 eV/atom)

| compound | a (Å) | c (Å) | M–Sm distance (Å) | formation energy from the elements (eV/atom) |
| --- | --- | --- | --- | --- |
| PmSm3 | 5.040 | 10.076 | 3.56 | 0.013 |
| DySm3 | 5.024 | 10.022 | 3.55 | 0.015 |
| HoSm3 | 5.025 | 9.995 | 3.54 | 0.018 |
| TmSm3 | 5.015 | 9.998 | 3.54 | 0.018 |
| YbSm3 | 5.085 | 10.162 | 3.59 | 0.054 |

## Sm3Z (Pnma), Z = Co, Rh and Ir

| compound | a (Å) | b (Å) | c (Å) | Z–Sm distance (Å) | formation energy from the elements (eV/atom) |
| --- | --- | --- | --- | --- | --- |
| Sm3Co | 7.031 | 9.524 | 6.285 | 2.69 | -0.107 |
| Sm3Rh | 7.202 | 9.575 | 6.325 | 2.80 | -0.445 |
| Sm3Ir | 7.314 | 9.386 | 6.357 | 2.80 | -0.484 |